Crystal structures (calculated, machine-learned potential, ±5 kJ/mol per atom)

### Mg2EuSb2
Space group P-3m1 (No. 164), 5 atoms in the conventional cell
Cell: a = 4.677 Å, c = 7.697 Å
Eu ×1 at 0.0000 0.0000 0.5000; neighbours 6 Sb at 3.33 Å, 6 Mg at 3.93 Å, 6 Eu at 4.68 Å
Mg ×2 at 0.6667 0.3333 0.8707; neighbours 4 Sb at 2.85–2.90 Å, 3 Mg at 3.35 Å, 3 Eu at 3.93 Å
Sb ×2 at 0.3333 0.6667 0.7531; neighbours 4 Mg at 2.85–2.90 Å, 3 Eu at 3.33 Å
Volume 145.8 Å³ per formula unit, formation energy -445 kJ/mol

---

### K2Li14Pb3O14
Space group Immm (No. 71), 66 atoms in the conventional cell
Cell: a = 7.209 Å, b = 7.895 Å, c = 12.682 Å
K ×4 at 0.2442 0.0000 0.5000; neighbours 10 O at 2.98–3.44 Å
Li ×4 at 0.5000 0.3419 0.5000; neighbours 4 O at 1.90–1.94 Å
Li ×8 at 0.5000 0.6444 0.7703; neighbours 4 O at 1.87–2.13 Å
Li ×16 at 0.2272 0.8427 0.8658; neighbours 4 O at 1.93–2.11 Å
Pb ×4 at 0.5000 0.0000 0.7276; neighbours 6 O at 2.11–2.36 Å
Pb ×2 at 0.5000 0.0000 0.0000; neighbours 6 O at 2.12–2.18 Å
O ×8 at 0.7905 0.0000 0.7484; neighbours 4 Li at 1.91–1.94 Å, 1 Pb at 2.11 Å, 1 K at 3.16 Å
O ×4 at 0.2056 0.0000 0.0000; neighbours 6 Li at 1.94–2.11 Å, 1 Pb at 2.12 Å
O ×8 at 0.5000 0.8138 0.8729; neighbours 3 Li at 1.87–1.98 Å, 2 Pb at 2.18–2.36 Å, 2 K at 3.44 Å
O ×8 at 0.5000 0.7852 0.6274; neighbours 4 Li at 1.90–2.13 Å, 1 Pb at 2.12 Å, 2 K at 2.98 Å
Volume 360.9 Å³ per formula unit, formation energy -5778 kJ/mol

---

### YbNdAg2
Space group Fm-3m (No. 225), 16 atoms in the conventional cell
Cell: a = 7.335 Å
Yb ×4 at 0.0000 0.5000 0.5000; neighbours 8 Ag at 3.18 Å, 6 Nd at 3.67 Å
Nd ×4 at 0.0000 0.0000 0.5000; neighbours 8 Ag at 3.18 Å, 6 Yb at 3.67 Å
Ag ×8 at 0.7500 0.7500 0.7500; neighbours 4 Nd at 3.18 Å, 4 Yb at 3.18 Å
Volume 98.6 Å³ per formula unit, formation energy -105 kJ/mol

---

### EuMoO2
Space group I-4m2 (No. 119), 32 atoms in the conventional cell
Cell: a = 6.130 Å, c = 12.177 Å
Eu ×8 at 0.5000 0.7470 0.6276; neighbours 6 O at 2.44–2.47 Å
Mo ×8 at 0.0000 0.2150 0.5834; neighbours 4 O at 2.12–2.15 Å, 3 Mo at 2.64–2.76 Å
O ×8 at 0.2048 0.0000 0.6729; neighbours 2 Mo at 2.12 Å, 3 Eu at 2.44 Å
O ×8 at 0.0000 0.7042 0.9264; neighbours 2 Mo at 2.15 Å, 3 Eu at 2.45–2.47 Å
Volume 57.2 Å³ per formula unit, formation energy -765 kJ/mol

---

### ErNiB4
Space group I4/mmm (No. 139), 48 atoms in the conventional cell
Cell: a = 7.462 Å, c = 8.468 Å
Er ×4 at 0.5000 0.0000 0.2500; neighbours 16 B at 2.77–2.82 Å, 4 Ni at 2.94 Å, 6 Er at 3.75–4.23 Å
Er ×4 at 0.0000 0.0000 0.7981; neighbours 16 B at 2.75–2.85 Å, 4 Ni at 3.04 Å, 5 Er at 3.42–3.75 Å
Ni ×8 at 0.2275 0.0000 0.5000; neighbours 6 B at 2.06–2.17 Å, 2 Ni at 2.40 Å, 4 Er at 2.94–3.04 Å
B ×16 at 0.2671 0.2671 0.8470; neighbours 3 B at 1.68–1.74 Å, 2 Ni at 2.17 Å, 4 Er at 2.75–2.85 Å
B ×16 at 0.2760 0.1114 0.0000; neighbours 4 B at 1.66–1.74 Å, 1 Ni at 2.06 Å, 4 Er at 2.80–2.82 Å
Volume 58.9 Å³ per formula unit, formation energy -348 kJ/mol

---

### Re3O10
Space group P1 (No. 1), 13 atoms in the conventional cell
Cell: a = 5.228 Å, b = 5.271 Å, c = 6.709 Å, α = 94.71 °, β = 108.79 °, γ = 90.12 °
Re ×1 at 0.4038 0.9651 0.0029; neighbours 6 O at 1.85–2.06 Å
Re ×1 at 0.8986 0.4584 0.9901; neighbours 6 O at 1.85–2.07 Å
Re ×1 at 0.9097 0.1680 0.4943; neighbours 6 O at 1.79–2.17 Å
O ×1 at 0.6495 0.7207 0.9765; neighbours 2 Re at 1.86–1.89 Å
O ×1 at 0.1497 0.2015 0.0220; neighbours 2 Re at 1.85 Å
O ×1 at 0.6264 0.2198 0.9642; neighbours 2 Re at 1.85 Å
O ×1 at 0.1694 0.7021 0.0220; neighbours 2 Re at 1.86–1.89 Å
O ×1 at 0.5961 0.0388 0.3122; neighbours 2 Re at 1.79–2.00 Å
O ×1 at 0.8265 0.3901 0.6785; neighbours 2 Re at 1.79–2.00 Å
O ×1 at 0.1909 0.3260 0.4292; neighbours 1 O at 1.49 Å, 1 Re at 1.87 Å
O ×1 at 0.9588 0.4758 0.3116; neighbours 1 O at 1.49 Å, 2 Re at 2.07–2.17 Å
O ×1 at 0.9366 0.8498 0.6162; neighbours 1 O at 1.47 Å, 1 Re at 1.91 Å
O ×1 at 0.2163 0.9517 0.6804; neighbours 1 O at 1.47 Å, 2 Re at 2.06–2.09 Å
Volume 174.3 Å³ per formula unit, formation energy -1277 kJ/mol

---

### MgPuO3
Space group Amm2 (No. 38), 10 atoms in the conventional cell
Cell: a = 3.520 Å, b = 4.178 Å, c = 10.261 Å
Pu ×2 at 0.0000 0.0000 0.3475; neighbours 6 O at 2.21–2.24 Å
Mg ×2 at 0.5000 0.5000 0.5272; neighbours 5 O at 1.95–2.14 Å
O ×2 at 0.5000 0.0000 0.4815; neighbours 2 Mg at 2.14 Å, 2 Pu at 2.23 Å
O ×2 at 0.5000 0.5000 0.7169; neighbours 1 Mg at 1.95 Å, 2 Pu at 2.21 Å
O ×2 at 0.0000 0.5000 0.4260; neighbours 2 Mg at 2.04 Å, 2 Pu at 2.24 Å
Volume 75.5 Å³ per formula unit, formation energy -1548 kJ/mol

---

### LiCuF4
Space group Cm (No. 8), 48 atoms in the conventional cell
Cell: a = 14.582 Å, b = 3.731 Å, c = 12.109 Å, β = 120.13 °
Li ×2 at 0.2985 0.5000 0.8613; neighbours 5 F at 1.89–2.28 Å
Li ×2 at 0.8417 0.5000 0.6747; neighbours 5 F at 1.85–2.26 Å
Li ×2 at 0.6576 0.0000 0.3018; neighbours 5 F at 1.88–2.32 Å
Li ×2 at 0.7162 0.5000 0.1619; neighbours 5 F at 1.76–2.19 Å
Cu ×2 at 0.9663 0.0000 0.1311; neighbours 6 F at 1.81–1.91 Å
Cu ×2 at 0.8754 0.0000 0.3592; neighbours 6 F at 1.82–1.91 Å
Cu ×2 at 0.1373 0.0000 0.6520; neighbours 6 F at 1.81–1.88 Å
Cu ×2 at 0.0190 0.0000 0.8613; neighbours 6 F at 1.79–1.90 Å
F ×2 at 0.9616 0.0000 0.2816; neighbours 2 Cu at 1.86–1.91 Å
F ×2 at 0.8788 0.0000 0.7258; neighbours 1 Cu at 1.87 Å, 2 Li at 1.95 Å
F ×2 at 0.7975 0.0000 0.4390; neighbours 1 Cu at 1.82 Å, 1 Li at 1.88 Å
F ×2 at 0.7450 0.0000 0.2082; neighbours 1 Cu at 1.86 Å, 3 Li at 1.93–2.09 Å
F ×2 at 0.8237 0.0000 0.0308; neighbours 1 Cu at 1.81 Å, 1 Li at 1.89 Å
F ×2 at 0.9813 0.5000 0.1411; neighbours 2 Cu at 1.88 Å, 1 Li at 2.32 Å
F ×2 at 0.1457 0.5000 0.6681; neighbours 2 Cu at 1.87 Å, 1 Li at 2.28 Å
F ×2 at 0.8670 0.5000 0.3421; neighbours 2 Cu at 1.87 Å, 1 Li at 2.19 Å
F ×2 at 0.0058 0.5000 0.8494; neighbours 2 Cu at 1.87 Å, 1 Li at 2.26 Å
F ×2 at 0.1519 0.0000 0.9937; neighbours 1 Li at 1.76 Å, 1 Cu at 1.79 Å
F ×2 at 0.2728 0.0000 0.7973; neighbours 1 Cu at 1.87 Å, 3 Li at 1.98–2.17 Å
F ×2 at 0.1986 0.0000 0.5536; neighbours 1 Cu at 1.81 Å, 1 Li at 1.85 Å
F ×2 at 0.4614 0.5000 0.9712; neighbours 2 Cu at 1.90 Å, 1 Li at 2.06 Å
F ×2 at 0.6176 0.5000 0.2320; neighbours 1 Cu at 1.91 Å, 3 Li at 2.00 Å
F ×2 at 0.0009 0.0000 0.5130; neighbours 2 Cu at 1.84 Å
F ×2 at 0.0703 0.0000 0.7499; neighbours 2 Cu at 1.84–1.88 Å
Volume 71.2 Å³ per formula unit, formation energy -1128 kJ/mol

* * *

Crystal structure (±0.03 eV per atom)

### Dy2Ge2O7
Space group P2_1/c (No. 14), 22 atoms in the conventional cell
Cell: a = 4.903 Å, b = 11.066 Å, c = 5.642 Å, β = 95.45 °
Dy ×4 at 0.3903 0.1487 0.6019; neighbours 6 O at 2.25–2.32 Å
Ge ×4 at 0.1384 0.8817 0.8469; neighbours 4 O at 1.74 Å
O ×4 at 0.3798 0.6914 0.5423; neighbours 1 Ge at 1.74 Å, 2 Dy at 2.26–2.29 Å
O ×4 at 0.3015 0.9497 0.6183; neighbours 1 Ge at 1.75 Å, 2 Dy at 2.25–2.32 Å
O ×4 at 0.1311 0.2917 0.7715; neighbours 1 Ge at 1.74 Å, 2 Dy at 2.25–2.29 Å
O ×2 at 0.0000 0.0000 0.0000; neighbours 2 Ge at 1.74 Å
Volume 152.4 Å³ per formula unit, formation energy -32.32 eV per formula unit